# Reactions of solids, 0 K (computed, machine-learned potential)

3 Ag2S + Ca3N2 → 2 Ag3N + 3 CaS   −292 ± 50 kJ/mol
K2Se + 2 AgI → 2 KI + Ag2Se   −204 ± 20 kJ/mol
3 Cs2Te + 2 LaCl3 → 6 CsCl + La2Te3   −331 ± 50 kJ/mol
3 SrTe + Y2S3 → 3 SrS + Y2Te3   95 ± 30 kJ/mol
4 Ag3N + 3 ZrSe2 → 6 Ag2Se + Zr3N4   −1339 ± 80 kJ/mol
3 ZnF2 + 2 GaI3 → 3 ZnI2 + 2 GaF3   −154 ± 12 kJ/mol


2 AlF3 + Y2O3 = Al2O3 + 2 YF3   -199 ± 20 kJ/mol
Ga2Se3 + Gd2Te3 = Ga2Te3 + Gd2Se3   -93 ± 30 kJ/mol
2 MgSe + ZrBr4 = 2 MgBr2 + ZrSe2   -180 ± 30 kJ/mol
6 LiI + Nd2Se3 = 3 Li2Se + 2 NdI3   247 ± 50 kJ/mol
2 CdO + ZrI4 = 2 CdI2 + ZrO2   -499 ± 14 kJ/mol
2 NdN + Gd2O3 = Nd2O3 + 2 GdN   -33 ± 30 kJ/mol
4 LaI3 + 3 ZrBr4 = 4 LaBr3 + 3 ZrI4   -251 ± 20 kJ/mol
Na2S + SrBr2 = 2 NaBr + SrS   -108 ± 13 kJ/mol
2 Ga2Te3 + Hf3N4 = 4 GaN + 3 HfTe2   198 ± 60 kJ/mol
K2O + 2 AgCl = 2 KCl + Ag2O   -304 ± 11 kJ/mol